CaU2P2O18 polymorphs (computed, ±15 kJ/mol)

A) P1, 358.3 Å³ per formula unit, relative energy 0.0 kJ/mol
   Ca: 8 O at 2.29–3.02 Å
   U: 6 O at 1.78–2.34 Å
   P: 4 O at 1.52–1.55 Å
   O: 0 to 1 P at 1.52–1.55 Å, 0 to 1 U at 1.78–2.34 Å, 0 to 1 Ca at 2.29–3.02 Å, 0 to 1 O at 1.20 Å

B) P1, 381.4 Å³ per formula unit, relative energy 743.9 kJ/mol
   Ca: 9 O at 2.33–2.99 Å
   U: 6 to 7 O at 1.78–3.13 Å
   P: 4 O at 1.53 Å
   O: 0 to 1 P at 1.53 Å, 0 to 1 U at 1.78–3.13 Å, 0 to 1 Ca at 2.33–2.99 Å, 0 to 2 O at 1.26–1.52 Å

* * *

CdUO4 polymorphs (±0.9 kcal/mol)

1) Cmmm, 84.3 Å³ per formula unit, relative energy 0.0 kcal/mol; a = 6.845 Å, b = 7.015 Å, c = 3.511 Å
   U (0.000, 0.500, 0.000): 6 O at 1.93–2.17 Å
   Cd (0.000, 0.000, 0.500): 6 O at 2.24–2.30 Å
   O (0.782, 0.000, 0.000): 1 U at 1.93 Å, 2 Cd at 2.30 Å
   O (0.000, 0.319, 0.500): 2 U at 2.17 Å, 1 Cd at 2.24 Å
2) R-3m, 74.3 Å³ per formula unit, relative energy 2.8 kcal/mol; a = 3.851 Å, c = 17.364 Å
   U (0.667, 0.333, 0.333): 8 O at 1.97–2.28 Å
   Cd (0.333, 0.667, 0.167): 8 O at 2.39–2.41 Å
   O (0.333, 0.667, 0.029): 3 U at 2.28 Å, 1 Cd at 2.39 Å
   O (0.667, 0.333, 0.220): 1 U at 1.97 Å, 3 Cd at 2.41 Å

* * *

Crystal structure (±0.07 eV per atom)

### CeUFe4
Space group F-43m (No. 216), 24 atoms in the conventional cell
Cell: a = 7.201 Å
Ce ×4 at 0.5000 0.5000 0.5000; neighbours 12 Fe at 2.99 Å, 4 U at 3.12 Å, 12 Ce at 5.09 Å
U ×4 at 0.2500 0.7500 0.2500; neighbours 12 Fe at 2.98 Å, 4 Ce at 3.12 Å
Fe ×16 at 0.3753 0.6247 0.8753; neighbours 6 Fe at 2.54 Å, 3 U at 2.98 Å, 3 Ce at 2.99 Å
Volume 93.4 Å³ per formula unit, formation energy -0.19 eV per formula unit
Same arrangement of atoms: CePuCo4, MgNdNi4, PrNi4Cd